Relaxed crystal structures (computed, machine-learned potential, ±5 kJ/mol per atom)

GaH18C3N9F6
Space group Pa-3 (No. 205), 296 atoms in the conventional cell
Cell: a = 13.948 Å
H ×24 at 0.8979 0.8154 0.5343; neighbours 1 N at 1.01 Å
H ×24 at 0.9001 0.6925 0.5163; neighbours 1 N at 1.01 Å
H ×24 at 0.6470 0.8363 0.5381; neighbours 1 N at 1.01 Å
H ×24 at 0.7571 0.8933 0.5450; neighbours 1 N at 1.01 Å
H ×24 at 0.6496 0.6629 0.5124; neighbours 1 N at 1.01 Å
H ×24 at 0.7619 0.6087 0.5080; neighbours 1 N at 1.01 Å
C ×24 at 0.7668 0.7508 0.5309; neighbours 3 N at 1.33 Å
N ×24 at 0.8620 0.7527 0.5296; neighbours 2 H at 1.01 Å, 1 C at 1.33 Å
N ×24 at 0.7190 0.8318 0.5465; neighbours 2 H at 1.01 Å, 1 C at 1.33 Å
N ×24 at 0.7217 0.6679 0.5190; neighbours 2 H at 1.01 Å, 1 C at 1.33 Å
F ×24 at 0.0294 0.6302 0.0255; neighbours 1 Ga at 1.89 Å
F ×24 at 0.0197 0.6321 0.4753; neighbours 1 Ga at 1.89 Å
Ga ×4 at 0.0000 0.5000 0.0000; neighbours 6 F at 1.89 Å
Ga ×4 at 0.0000 0.5000 0.5000; neighbours 6 F at 1.89 Å
Volume 339.2 Å³ per formula unit, formation energy -2965 kJ/mol
Same arrangement of atoms: AlH18C3N9F6, FeH18C3N9F6

GaC3P2N2O8F
Space group P1 (No. 1), 34 atoms in the conventional cell
Cell: a = 7.158 Å, b = 9.171 Å, c = 9.173 Å, α = 80.27 °, β = 76.03 °, γ = 76.06 °
Ga ×1 at 0.1479 0.9869 0.9747; neighbours 2 F at 1.91–1.93 Å, 4 O at 1.94–1.97 Å
Ga ×1 at 0.6479 0.9748 0.9868; neighbours 2 F at 1.91–1.93 Å, 4 O at 1.94–1.97 Å
P ×1 at 0.3287 0.9007 0.2520; neighbours 4 O at 1.49–1.61 Å
P ×1 at 0.8288 0.2522 0.9007; neighbours 4 O at 1.49–1.61 Å
P ×1 at 0.9541 0.0430 0.7068; neighbours 4 O at 1.49–1.60 Å
P ×1 at 0.4538 0.7069 0.0428; neighbours 4 O at 1.49–1.60 Å
C ×1 at 0.8832 0.7328 0.4365; neighbours 2 C at 1.21–1.37 Å
C ×1 at 0.3830 0.4374 0.7323; neighbours 2 C at 1.21–1.37 Å
C ×1 at 0.9795 0.8144 0.4595; neighbours 1 C at 1.21 Å, 1 N at 1.36 Å
C ×1 at 0.4798 0.4599 0.8139; neighbours 1 C at 1.21 Å, 1 N at 1.36 Å
C ×1 at 0.2710 0.4187 0.6374; neighbours 1 N at 1.16 Å, 1 C at 1.37 Å
C ×1 at 0.7717 0.6379 0.4167; neighbours 1 N at 1.16 Å, 1 C at 1.37 Å
N ×1 at 0.0891 0.8854 0.5147; neighbours 1 C at 1.36 Å, 2 O at 1.40–1.45 Å
N ×1 at 0.5893 0.5149 0.8853; neighbours 1 C at 1.36 Å, 2 O at 1.40–1.45 Å
N ×1 at 0.1740 0.4075 0.5567; neighbours 1 C at 1.16 Å
N ×1 at 0.6754 0.5571 0.4046; neighbours 1 C at 1.16 Å
O ×1 at 0.5112 0.9626 0.1998; neighbours 1 P at 1.49 Å, 1 Ga at 1.96 Å
O ×1 at 0.6519 0.1897 0.9802; neighbours 1 P at 1.49 Å, 1 Ga at 1.97 Å
O ×1 at 0.1519 0.9804 0.1895; neighbours 1 P at 1.49 Å, 1 Ga at 1.97 Å
O ×1 at 0.0112 0.1999 0.9626; neighbours 1 P at 1.49 Å, 1 Ga at 1.96 Å
O ×1 at 0.7852 0.9677 0.7778; neighbours 1 P at 1.49 Å, 1 Ga at 1.94 Å
O ×1 at 0.6392 0.7652 0.9873; neighbours 1 P at 1.49 Å, 1 Ga at 1.94 Å
O ×1 at 0.1394 0.9875 0.7650; neighbours 1 P at 1.49 Å, 1 Ga at 1.94 Å
O ×1 at 0.2851 0.7778 0.9676; neighbours 1 P at 1.49 Å, 1 Ga at 1.94 Å
O ×1 at 0.2821 0.8829 0.4325; neighbours 1 N at 1.40 Å, 1 P at 1.60 Å
O ×1 at 0.7822 0.4327 0.8829; neighbours 1 N at 1.40 Å, 1 P at 1.60 Å
O ×1 at 0.9969 0.0429 0.5270; neighbours 1 N at 1.45 Å, 1 P at 1.60 Å
O ×1 at 0.4966 0.5270 0.0426; neighbours 1 N at 1.45 Å, 1 P at 1.60 Å
O ×1 at 0.3798 0.7270 0.2180; neighbours 2 P at 1.59–1.61 Å
O ×1 at 0.8802 0.2182 0.7269; neighbours 2 P at 1.59–1.61 Å
O ×1 at 0.5254 0.0729 0.5704
O ×1 at 0.0278 0.5664 0.0803
F ×1 at 0.3984 0.0435 0.9248; neighbours 2 Ga at 1.91–1.93 Å
F ×1 at 0.8984 0.9249 0.0434; neighbours 2 Ga at 1.91–1.93 Å
Volume 281.6 Å³ per formula unit, formation energy -1470 kJ/mol

Gd2CF2
Space group P-3m1 (No. 164), 5 atoms in the conventional cell
Cell: a = 3.711 Å, c = 6.367 Å
Gd ×2 at 0.3333 0.6667 0.2159; neighbours 4 F at 2.41–2.52 Å, 3 C at 2.55 Å
C ×1 at 0.0000 0.0000 0.0000; neighbours 6 Gd at 2.55 Å
F ×2 at 0.3333 0.6667 0.6110; neighbours 4 Gd at 2.41–2.52 Å
Volume 76.0 Å³ per formula unit, formation energy -1239 kJ/mol
Same arrangement of atoms: Li2TiN2, Li2VN2, CdCu2Se2, Li2RuN2

K4Gd2C3O9F4
Space group P2_1 (No. 4), 44 atoms in the conventional cell
Cell: a = 6.866 Å, b = 8.903 Å, c = 10.448 Å, β = 101.20 °
K ×2 at 0.0029 0.0010 0.2494; neighbours 2 F at 2.62 Å, 6 O at 2.74–2.84 Å
K ×2 at 0.1152 0.3134 0.0613; neighbours 3 F at 2.46–2.84 Å, 6 O at 2.59–3.24 Å
K ×2 at 0.1366 0.8230 0.5616; neighbours 6 O at 2.62–3.06 Å, 3 F at 2.83–3.21 Å
K ×2 at 0.4914 0.3778 0.7480; neighbours 3 F at 2.57–2.88 Å, 6 O at 2.69–3.13 Å
Gd ×2 at 0.3566 0.4947 0.3962; neighbours 3 F at 2.22–2.32 Å, 6 O at 2.41–2.67 Å
Gd ×2 at 0.3561 0.0024 0.8910; neighbours 3 F at 2.22–2.29 Å, 6 O at 2.43–2.71 Å
C ×2 at 0.9861 0.1454 0.7595; neighbours 3 O at 1.27–1.30 Å
C ×2 at 0.3504 0.1736 0.4279; neighbours 3 O at 1.27–1.29 Å
C ×2 at 0.6528 0.1747 0.0628; neighbours 3 O at 1.28 Å
O ×2 at 0.9982 0.0007 0.7506; neighbours 1 C at 1.30 Å, 2 Gd at 2.61 Å, 2 K at 2.80–2.83 Å
O ×2 at 0.1284 0.2170 0.8292; neighbours 1 C at 1.27 Å, 1 Gd at 2.47 Å, 3 K at 2.59–3.13 Å
O ×2 at 0.1711 0.7109 0.3026; neighbours 1 C at 1.29 Å, 1 Gd at 2.41 Å, 3 K at 2.84–2.94 Å
O ×2 at 0.1979 0.2461 0.3715; neighbours 1 C at 1.27 Å, 1 Gd at 2.46 Å, 3 K at 2.62–3.24 Å
O ×2 at 0.5175 0.2444 0.9816; neighbours 1 C at 1.29 Å, 2 Gd at 2.52–2.71 Å, 2 K at 2.69–3.10 Å
O ×2 at 0.3552 0.0296 0.4324; neighbours 1 C at 1.28 Å, 1 Gd at 2.42 Å, 3 K at 2.69–2.87 Å
O ×2 at 0.2241 0.7499 0.8536; neighbours 1 C at 1.28 Å, 1 Gd at 2.43 Å, 3 K at 2.71–3.06 Å
O ×2 at 0.6588 0.0309 0.0565; neighbours 1 C at 1.28 Å, 1 Gd at 2.44 Å, 3 K at 2.80–2.90 Å
O ×2 at 0.5063 0.2478 0.4825; neighbours 1 C at 1.29 Å, 2 Gd at 2.52–2.67 Å, 2 K at 2.67–3.03 Å
F ×2 at 0.1884 0.5023 0.5571; neighbours 1 Gd at 2.22 Å, 4 K at 2.62–2.88 Å
F ×2 at 0.1989 0.0057 0.0574; neighbours 1 Gd at 2.22 Å, 4 K at 2.62–2.88 Å
F ×2 at 0.3952 0.1023 0.6955; neighbours 2 Gd at 2.29–2.32 Å, 2 K at 2.57–3.21 Å
F ×2 at 0.4239 0.3816 0.2122; neighbours 2 Gd at 2.29 Å, 1 K at 2.46 Å
Volume 313.3 Å³ per formula unit, formation energy -5770 kJ/mol

KGdCO3F2
Space group C2/c (No. 15), 64 atoms in the conventional cell
Cell: a = 11.049 Å, b = 6.957 Å, c = 12.215 Å, β = 116.84 °
K ×8 at 0.0823 0.3755 0.4145; neighbours 4 F at 2.51–2.98 Å, 6 O at 2.79–3.52 Å
Gd ×8 at 0.3174 0.3739 0.2502; neighbours 4 F at 2.25–2.33 Å, 4 O at 2.38–2.43 Å
C ×8 at 0.1214 0.1244 0.9937; neighbours 3 O at 1.27–1.30 Å
O ×8 at 0.4378 0.3740 0.1257; neighbours 1 C at 1.30 Å, 2 Gd at 2.43 Å, 2 K at 3.50–3.52 Å
O ×8 at 0.3495 0.5351 0.9495; neighbours 1 C at 1.27 Å, 1 Gd at 2.38 Å, 2 K at 2.79–2.85 Å
O ×8 at 0.1501 0.7144 0.5510; neighbours 1 C at 1.28 Å, 1 Gd at 2.38 Å, 2 K at 2.79–2.85 Å
F ×8 at 0.3389 0.6883 0.2177; neighbours 2 Gd at 2.25–2.33 Å, 2 K at 2.52–2.98 Å
F ×8 at 0.1288 0.5591 0.2194; neighbours 2 Gd at 2.26–2.33 Å, 2 K at 2.51–2.95 Å
Volume 104.7 Å³ per formula unit, formation energy -2302 kJ/mol

K4Gd2C3O9F4
Space group C2 (No. 5), 44 atoms in the conventional cell
Cell: a = 10.326 Å, b = 8.948 Å, c = 6.903 Å, β = 102.03 °
K ×4 at 0.1852 0.6883 0.8851; neighbours 3 F at 2.58–2.92 Å, 6 O at 2.73–3.37 Å
K ×2 at 0.0000 0.1546 0.5000; neighbours 6 O at 2.61–2.90 Å, 4 F at 2.97–3.11 Å
K ×2 at 0.0000 0.9993 0.0000; neighbours 2 F at 2.62 Å, 6 O at 2.77–2.84 Å
Gd ×4 at 0.8554 0.4959 0.6442; neighbours 3 F at 2.21–2.35 Å, 6 O at 2.41–2.60 Å
C ×4 at 0.8432 0.8204 0.6265; neighbours 3 O at 1.27–1.30 Å
C ×2 at 0.0000 0.3523 0.0000; neighbours 3 O at 1.28 Å
O ×4 at 0.6555 0.4619 0.3784; neighbours 1 C at 1.27 Å, 1 Gd at 2.48 Å, 3 K at 2.61–3.37 Å
O ×4 at 0.9213 0.7439 0.7597; neighbours 1 C at 1.29 Å, 1 Gd at 2.41 Å, 3 K at 2.73–2.93 Å
O ×4 at 0.9307 0.2824 0.8515; neighbours 1 C at 1.28 Å, 1 Gd at 2.42 Å, 3 K at 2.73–2.90 Å
O ×4 at 0.7592 0.7478 0.4939; neighbours 1 C at 1.30 Å, 2 Gd at 2.59 Å, 2 K at 2.81–2.84 Å
O ×2 at 0.0000 0.4956 0.0000; neighbours 1 C at 1.28 Å, 2 Gd at 2.59 Å, 2 K at 2.81 Å
F ×4 at 0.6983 0.5091 0.8180; neighbours 1 Gd at 2.21 Å, 4 K at 2.62–2.97 Å
F ×4 at 0.0831 0.4745 0.6522; neighbours 2 Gd at 2.27–2.35 Å, 2 K at 2.58–3.11 Å
Volume 311.9 Å³ per formula unit, formation energy -5769 kJ/mol